# Crystal structures (calculated, ±5 kJ/mol per atom)

### Ca5Cu2Ir2O12
Space group P1 (No. 1), 21 atoms in the conventional cell
Cell: a = 6.413 Å, b = 6.422 Å, c = 6.477 Å, α = 91.73 °, β = 91.07 °, γ = 92.49 °
Ca ×1; neighbours 8 O at 2.34–2.73 Å
Ca ×1; neighbours 8 O at 2.31–2.79 Å
Ca ×1; neighbours 8 O at 2.30–2.67 Å
Ca ×1; neighbours 8 O at 2.29–2.68 Å
Ca ×1; neighbours 8 O at 2.28–2.69 Å
Cu ×1; neighbours 4 O at 1.94–2.04 Å
Cu ×1; neighbours 4 O at 1.95–1.97 Å
Ir ×1; neighbours 6 O at 1.89–2.00 Å
Ir ×1; neighbours 6 O at 1.91–2.01 Å
O ×1; neighbours 1 Cu at 1.94 Å, 1 Ir at 1.97 Å, 3 Ca at 2.30–2.73 Å
O ×1; neighbours 1 Cu at 1.95 Å, 1 Ir at 1.96 Å, 3 Ca at 2.43–2.69 Å
O ×1; neighbours 1 Cu at 1.97 Å, 1 Ir at 2.01 Å, 4 Ca at 2.29–2.79 Å
O ×1; neighbours 1 Cu at 1.97 Å, 1 Ir at 2.00 Å, 3 Ca at 2.30–2.52 Å
O ×1; neighbours 1 Cu at 1.95 Å, 1 Ir at 1.98 Å, 3 Ca at 2.39–2.68 Å
O ×1; neighbours 1 Ir at 1.98 Å, 1 Cu at 2.04 Å, 4 Ca at 2.35–2.67 Å
O ×1; neighbours 1 Cu at 1.95 Å, 1 Ir at 1.98 Å, 3 Ca at 2.28–2.67 Å
O ×1; neighbours 1 Cu at 1.97 Å, 1 Ir at 1.99 Å, 3 Ca at 2.39–2.56 Å
O ×1; neighbours 1 Ir at 1.95 Å, 4 Ca at 2.36–2.57 Å
O ×1; neighbours 1 Ir at 1.89 Å, 3 Ca at 2.31–2.56 Å
O ×1; neighbours 1 Ir at 1.91 Å, 3 Ca at 2.35–2.39 Å
O ×1; neighbours 1 Ir at 1.95 Å, 4 Ca at 2.34–2.67 Å
Volume 266.3 Å³ per formula unit, formation energy -3955 kJ/mol

---

### Al3GaN4
Space group P-43m (No. 215), 8 atoms in the conventional cell
Cell: a = 4.395 Å
Al ×3; neighbours 4 N at 1.89 Å
Ga ×1; neighbours 4 N at 1.95 Å
N ×4; neighbours 3 Al at 1.89 Å, 1 Ga at 1.95 Å
Volume 84.9 Å³ per formula unit, formation energy -1057 kJ/mol

---

### Cs2KLaF6
Space group Fm-3m (No. 225), 40 atoms in the conventional cell
Cell: a = 9.645 Å
Cs ×8; neighbours 12 F at 3.41 Å
K ×4; neighbours 6 F at 2.52 Å
La ×4; neighbours 6 F at 2.30 Å
F ×24; neighbours 1 La at 2.30 Å, 1 K at 2.52 Å, 4 Cs at 3.41 Å
Volume 224.3 Å³ per formula unit, formation energy -3379 kJ/mol

---

### KF2
Space group P4_2/mnm (No. 136), 6 atoms in the conventional cell
Cell: a = 4.913 Å, c = 4.950 Å
K ×2; neighbours 6 F at 2.53–2.65 Å
F ×4; neighbours 3 K at 2.53–2.65 Å
Volume 59.7 Å³ per formula unit, formation energy -521 kJ/mol

---

### Al3P4O16
Space group C2/c (No. 15), 184 atoms in the conventional cell
Cell: a = 22.834 Å, b = 12.956 Å, c = 11.704 Å, β = 91.03 °
Al ×8; neighbours 4 O at 1.69–1.76 Å
Al ×8; neighbours 4 O at 1.70–1.76 Å
Al ×8; neighbours 4 O at 1.70–1.76 Å
P ×8; neighbours 4 O at 1.50–1.61 Å
P ×8; neighbours 4 O at 1.50–1.61 Å
P ×8; neighbours 4 O at 1.51–1.61 Å
P ×8; neighbours 4 O at 1.47–1.55 Å
O ×8; neighbours 1 P at 1.55 Å, 1 Al at 1.70 Å
O ×8; neighbours 1 P at 1.50 Å, 1 Al at 1.74 Å
O ×8; neighbours 1 O at 1.46 Å, 1 P at 1.61 Å
O ×8; neighbours 1 P at 1.47 Å
O ×8; neighbours 1 P at 1.51 Å, 1 Al at 1.75 Å
O ×8; neighbours 1 O at 1.46 Å, 1 P at 1.61 Å
O ×8; neighbours 1 P at 1.55 Å, 1 Al at 1.70 Å
O ×8; neighbours 1 P at 1.51 Å, 1 Al at 1.75 Å
O ×8; neighbours 1 P at 1.51 Å, 1 Al at 1.76 Å
O ×8; neighbours 1 O at 1.46 Å, 1 P at 1.61 Å
O ×8; neighbours 1 P at 1.51 Å, 1 Al at 1.75 Å
O ×8; neighbours 1 P at 1.51 Å, 1 Al at 1.76 Å
O ×8; neighbours 1 P at 1.50 Å, 1 Al at 1.73 Å
O ×8; neighbours 1 P at 1.55 Å, 1 Al at 1.69 Å
O ×8; neighbours 1 P at 1.51 Å, 1 Al at 1.76 Å
O ×8; neighbours 1 P at 1.51 Å, 1 Al at 1.75 Å
Volume 432.7 Å³ per formula unit, formation energy -5689 kJ/mol

---

### CoTmO3
Space group Pnma (No. 62), 20 atoms in the conventional cell
Cell: a = 5.418 Å, b = 7.280 Å, c = 5.065 Å
Tm ×4; neighbours 9 O at 2.18–3.02 Å
Co ×4; neighbours 6 O at 1.91–1.94 Å
O ×4; neighbours 2 Co at 1.91 Å, 3 Tm at 2.18–3.02 Å
O ×8; neighbours 2 Co at 1.94 Å, 3 Tm at 2.23–2.53 Å
Volume 49.9 Å³ per formula unit, formation energy -1273 kJ/mol